AgClO2 polymorphs (computed, machine-learned potential, ±3 kJ/mol)

1) P1, 67.3 Å³ per formula unit, energy above the lowest 163.2 kJ/mol; a = 4.422 Å, b = 5.868 Å, c = 5.878 Å, α = 95.4 °, β = 108.2 °, γ = 108.2 °
   Ag (0.441, 0.545, 0.045): 4 O at 2.36–2.41 Å, 1 Cl at 3.08 Å
   Ag (0.441, 0.047, 0.547): 4 O at 2.36–2.40 Å, 1 Cl at 3.08 Å
   Cl (0.063, 0.935, 0.939): 2 O at 1.58 Å
   Cl (0.099, 0.426, 0.425): 2 O at 1.57 Å, 2 Ag at 3.08 Å
   O (0.303, 0.649, 0.649): 1 Cl at 1.57 Å, 2 Ag at 2.40 Å
   O (0.969, 0.873, 0.170): 1 Cl at 1.58 Å, 2 Ag at 2.36–2.38 Å
   O (0.978, 0.166, 0.866): 1 Cl at 1.58 Å, 2 Ag at 2.36 Å
   O (0.706, 0.359, 0.360): 1 Cl at 1.57 Å, 2 Ag at 2.40 Å

2) P-1, 60.2 Å³ per formula unit, energy above the lowest 141.9 kJ/mol; a = 3.449 Å, b = 5.764 Å, c = 6.252 Å, α = 89.9 °, β = 88.8 °, γ = 75.5 °
   Ag (0.756, 0.249, 0.916): 4 O at 2.29–2.57 Å
   Cl (0.765, 0.754, 0.624): 2 O at 1.58 Å
   O (0.011, 0.558, 0.779): 1 Cl at 1.58 Å, 2 Ag at 2.33–2.46 Å
   O (0.504, 0.040, 0.233): 1 Cl at 1.58 Å, 2 Ag at 2.29–2.57 Å

3) Pcca, 60.5 Å³ per formula unit, energy above the lowest 135.0 kJ/mol; a = 6.056 Å, b = 6.580 Å, c = 6.077 Å
   Ag (0.500, 0.890, 0.250): 6 O at 2.42–2.57 Å, 1 Cl at 3.17 Å
   Cl (0.000, 0.371, 0.750): 2 O at 1.58 Å, 1 Ag at 3.17 Å
   O (0.651, 0.230, 0.395): 1 Cl at 1.58 Å, 3 Ag at 2.42–2.57 Å

4) P2_1/m, 82.1 Å³ per formula unit, energy above the lowest 0.0 kJ/mol; a = 3.859 Å, b = 3.694 Å, c = 11.628 Å, β = 97.7 °
   Ag (0.790, 0.250, 0.103): 5 Cl at 2.69–2.75 Å
   Cl (0.304, 0.750, 0.136): 5 Ag at 2.69–2.75 Å
   O (0.949, 0.250, 0.367): 1 O at 1.21 Å
   O (0.239, 0.250, 0.421): 1 O at 1.21 Å

5) Cc, 84.6 Å³ per formula unit, energy above the lowest 13.6 kJ/mol; a = 4.106 Å, b = 14.549 Å, c = 5.838 Å, β = 103.9 °
   Ag (0.670, 0.733, 0.947): 3 Cl at 2.44–2.66 Å
   Cl (0.070, 0.662, 0.753): 3 Ag at 2.44–2.66 Å
   O (0.138, 0.948, 0.750): 1 O at 1.21 Å
   O (0.873, 0.937, 0.801): 1 O at 1.21 Å

6) P1, 90.5 Å³ per formula unit, energy above the lowest 16.9 kJ/mol; a = 4.259 Å, b = 4.345 Å, c = 5.609 Å, α = 89.6 °, β = 90.0 °, γ = 60.7 °
   Ag (0.090, 0.565, 0.961): 3 Cl at 2.47–2.50 Å
   Cl (0.417, 0.912, 0.959): 3 Ag at 2.47–2.50 Å
   O (0.894, 0.960, 0.460): 1 O at 1.21 Å
   O (0.745, 0.278, 0.461): 1 O at 1.21 Å

7) P1, 58.8 Å³ per formula unit, energy above the lowest 189.5 kJ/mol; a = 3.503 Å, b = 5.795 Å, c = 6.071 Å, α = 72.9 °, β = 86.9 °, γ = 88.8 °
   Ag (0.192, 0.047, 0.479): 4 O at 2.17–2.76 Å, 1 Cl at 3.14 Å
   Ag (0.095, 0.483, 0.007): 4 O at 1.97–2.08 Å, 3 Cl at 3.03–3.17 Å
   Cl (0.812, 0.984, 0.994): 2 O at 1.57 Å, 2 Ag at 3.03–3.10 Å
   Cl (0.560, 0.535, 0.534): 1 O at 1.72 Å, 2 Ag at 3.14–3.17 Å
   O (0.402, 0.696, 0.720): 1 Cl at 1.72 Å, 2 Ag at 2.08–2.27 Å
   O (0.082, 0.200, 0.867): 1 Cl at 1.57 Å, 2 Ag at 2.06–2.76 Å
   O (0.064, 0.774, 0.140): 1 Cl at 1.57 Å, 1 Ag at 2.07 Å
   O (0.779, 0.293, 0.276): 3 Ag at 1.97–2.57 Å

8) P-1, 60.4 Å³ per formula unit, energy above the lowest 141.3 kJ/mol; a = 3.445 Å, b = 5.705 Å, c = 6.476 Å, α = 87.4 °, β = 84.3 °, γ = 72.5 °
   Ag (0.018, 0.753, 0.418): 4 O at 2.26–2.66 Å
   Cl (0.409, 0.764, 0.869): 2 O at 1.57 Å
   O (0.494, 0.993, 0.751): 1 Cl at 1.57 Å, 2 Ag at 2.26–2.66 Å
   O (0.613, 0.423, 0.299): 1 Cl at 1.58 Å, 2 Ag at 2.35–2.41 Å

* * *

AgClO3 polymorphs (±0.8 kcal/mol)

A) P2_1/c, 70.8 Å³ per formula unit, relative energy 0.8 kcal/mol
   Ag: 6 O at 2.43–2.65 Å
   Cl: 3 O at 1.49 Å
   O: 1 Cl at 1.49 Å, 2 Ag at 2.61–2.62 Å
   O: 1 Cl at 1.49 Å, 2 Ag at 2.43–2.65 Å
   O: 1 Cl at 1.50 Å, 2 Ag at 2.43–2.53 Å

B) R3m, 70.2 Å³ per formula unit, relative energy 5.5 kcal/mol
   Ag: 3 O at 2.56 Å
   Cl: 3 O at 1.49 Å
   O: 1 Cl at 1.49 Å, 1 Ag at 2.56 Å

C) P2_13, 72.8 Å³ per formula unit, relative energy 0.4 kcal/mol
   Ag: 6 O at 2.46–2.54 Å
   Cl: 3 O at 1.49 Å
   O: 1 Cl at 1.49 Å, 2 Ag at 2.46–2.54 Å

D) I4/m, 70.2 Å³ per formula unit, relative energy 0.0 kcal/mol
   Ag: 8 O at 2.52–2.67 Å
   Ag: 4 O at 2.38 Å
   Cl: 3 O at 1.49 Å
   O: 1 Cl at 1.49 Å, 2 Ag at 2.67 Å
   O: 1 Cl at 1.49 Å, 2 Ag at 2.38–2.52 Å

* * *

AgCoF3 polymorphs (±3 kJ/mol)

A) Pm-3m, 63.6 Å³ per formula unit, energy above the lowest 0.0 kJ/mol; a = 3.992 Å
   Co (0.500, 0.500, 0.500): 6 F at 2.00 Å
   Ag (0.000, 0.000, 0.000): no near neighbours
   F (0.000, 0.500, 0.500): 2 Co at 2.00 Å

B) Pm-3m, 76.2 Å³ per formula unit, energy above the lowest 587.6 kJ/mol; a = 4.239 Å
   Co (0.000, 0.000, 0.000): no near neighbours
   Ag (0.500, 0.500, 0.500): 6 F at 2.12 Å
   F (0.000, 0.500, 0.500): 2 Ag at 2.12 Å

* * *

AgCoN6O8 polymorphs (±2 kcal/mol)

a) P-1, 208.5 Å³ per formula unit, relative energy 0.0 kcal/mol; a = 6.093 Å, b = 6.181 Å, c = 6.502 Å, α = 65.6 °, β = 85.7 °, γ = 69.7 °
   Co: 2 N at 1.81 Å, 4 O at 1.89–2.24 Å
   Ag: 4 N at 2.05–2.09 Å
   N: 1 to 2 O at 1.21–1.40 Å, 0 to 1 Ag at 2.05–2.09 Å, 0 to 1 Co at 1.81 Å
   O: 1 to 2 N at 1.21–1.40 Å, 0 to 1 Co at 1.89–2.24 Å
b) P-4, 192.1 Å³ per formula unit, relative energy 40.8 kcal/mol; a = 7.095 Å, c = 7.632 Å
   Co: 6 N at 1.75–2.01 Å
   Ag: 2 N at 2.03 Å, 4 O at 2.43 Å
   N: 0 to 2 O at 1.21–1.24 Å, 1 Co at 1.75–2.01 Å, 0 to 1 Ag at 2.03 Å
   O: 1 N at 1.21–1.24 Å, 0 to 1 Ag at 2.43 Å
c) P4/nnc, 282.2 Å³ per formula unit, relative energy 85.4 kcal/mol; a = 6.790 Å, c = 12.241 Å
   Co: 8 O at 2.22 Å
   Ag: 6 N at 2.20–2.72 Å
   N: 0 to 2 O at 1.24 Å, 1 Ag at 2.20–2.72 Å
   O: 1 N at 1.24 Å, 1 Co at 2.22 Å

* * *

AgCrHfS4 polymorphs (±5 kJ/mol)

1) P1, 141.8 Å³ per formula unit, relative energy 12.9 kJ/mol; a = 6.103 Å, b = 7.124 Å, c = 13.523 Å, α = 105.2 °, β = 90.6 °, γ = 90.0 °
   Hf: 6 S at 2.48–2.61 Å
   Cr: 6 S at 2.40–2.46 Å
   Ag: 4 to 5 S at 2.49–3.24 Å
   S: 1 to 2 Cr at 2.40–2.46 Å, 1 to 2 Ag at 2.49–3.24 Å, 1 to 2 Hf at 2.48–2.61 Å
2) Imma, 140.6 Å³ per formula unit, relative energy 0.0 kJ/mol; a = 7.311 Å, b = 7.454 Å, c = 10.318 Å
   Hf: 6 S at 2.53 Å
   Cr: 6 S at 2.43–2.44 Å
   Ag: 4 S at 2.45–2.49 Å
   S: 1 to 2 Cr at 2.43–2.44 Å, 1 Ag at 2.45–2.49 Å, 1 to 2 Hf at 2.53 Å
3) Pm, 131.4 Å³ per formula unit, relative energy 59.2 kJ/mol; a = 11.937 Å, b = 3.587 Å, c = 12.279 Å, β = 90.5 °
   Hf: 6 S at 2.43–2.81 Å
   Cr: 6 S at 2.37–2.63 Å
   Ag: 7 S at 2.55–3.23 Å
   S: 0 to 3 Hf at 2.43–2.81 Å, 0 to 3 Ag at 2.55–3.23 Å, 0 to 4 Cr at 2.37–2.63 Å
4) P2/m, 138.7 Å³ per formula unit, relative energy 13.3 kJ/mol; a = 6.078 Å, b = 3.578 Å, c = 12.757 Å, β = 90.4 °
   Hf: 6 S at 2.50–2.56 Å
   Cr: 6 S at 2.43–2.47 Å
   Ag: 6 S at 2.64–2.80 Å
   S: 1 to 2 Cr at 2.43–2.47 Å, 1 to 2 Hf at 2.50–2.56 Å, 1 to 2 Ag at 2.64–2.80 Å
5) P1, 133.3 Å³ per formula unit, relative energy 116.2 kJ/mol; a = 6.317 Å, b = 7.212 Å, c = 12.219 Å, α = 82.0 °, β = 75.5 °, γ = 89.9 °
   Hf: 6 S at 2.38–2.75 Å
   Cr: 6 S at 2.25–3.00 Å
   Ag: 4 to 6 S at 2.36–3.11 Å
   S: 0 to 2 Cr at 2.25–3.00 Å, 0 to 3 Hf at 2.38–2.75 Å, 0 to 3 Ag at 2.36–3.11 Å
6) P2_1/m, 137.5 Å³ per formula unit, relative energy 55.4 kJ/mol; a = 6.125 Å, b = 3.560 Å, c = 12.623 Å, β = 92.0 °
   Hf: 6 S at 2.52–2.55 Å
   Cr: 6 S at 2.38–2.46 Å
   Ag: 6 S at 2.59–2.92 Å
   S: 0 to 3 Cr at 2.38–2.46 Å, 1 to 2 Ag at 2.59–2.92 Å, 0 to 3 Hf at 2.52–2.55 Å

* * *

AgCrS2 polymorphs (±0.6 kcal/mol)

1) R3m, 68.0 Å³ per formula unit, relative energy 18.2 kcal/mol; a = 3.310 Å, c = 21.506 Å
   Cr (0.333, 0.667, 0.525): 6 S at 2.36–2.42 Å
   Ag (0.667, 0.333, 0.348): 4 S at 2.41–2.69 Å
   S (0.667, 0.333, 0.460): 3 Cr at 2.36 Å, 1 Ag at 2.41 Å
   S (0.667, 0.333, 0.594): 3 Cr at 2.42 Å, 3 Ag at 2.69 Å

2) R3m, 71.7 Å³ per formula unit, relative energy 0.0 kcal/mol; a = 3.493 Å, c = 20.355 Å
   Cr (0.333, 0.667, 0.666): 6 S at 2.38–2.43 Å
   Ag (0.333, 0.667, 0.512): 4 S at 2.40–2.69 Å
   S (0.667, 0.333, 0.599): 3 Cr at 2.43 Å, 3 Ag at 2.69 Å
   S (0.333, 0.667, 0.394): 3 Cr at 2.38 Å, 1 Ag at 2.40 Å